Crystal structures (calculated, ±0.05 eV per atom)

### ReS2
Space group P3m1 (No. 156), 3 atoms in the conventional cell
Cell: a = 2.926 Å, c = 6.986 Å
Re ×1 at 0.3333 0.6667 0.2311; neighbours 4 S at 2.31 Å
S ×1 at 0.3333 0.6667 0.5618; neighbours 1 Re at 2.31 Å
S ×1 at 0.0000 0.0000 0.0040; neighbours 3 Re at 2.32 Å
Volume 51.8 Å³ per formula unit, formation energy 0.12 eV per formula unit

### MgIn2Se4
Space group Pca2_1 (No. 29), 56 atoms in the conventional cell
Cell: a = 13.025 Å, b = 7.855 Å, c = 13.155 Å
Mg ×4 at 0.1100 0.8842 0.7061; neighbours 6 Se at 2.59–2.86 Å
Mg ×4 at 0.1171 0.3764 0.3238; neighbours 6 Se at 2.59–3.03 Å
In ×4 at 0.0895 0.4038 0.6889; neighbours 6 Se at 2.55–3.22 Å
In ×4 at 0.1155 0.8865 0.3284; neighbours 6 Se at 2.59–3.06 Å
In ×4 at 0.1694 0.1285 0.9469; neighbours 5 Se at 2.63–2.80 Å
In ×4 at 0.1739 0.6283 0.9475; neighbours 5 Se at 2.63–2.78 Å
Se ×4 at 0.0367 0.3916 0.8895; neighbours 4 In at 2.69–3.06 Å, 1 Mg at 2.84 Å
Se ×4 at 0.0189 0.8686 0.1562; neighbours 2 In at 2.59 Å, 1 Mg at 2.65 Å
Se ×4 at 0.0348 0.8854 0.9003; neighbours 3 In at 2.66–2.82 Å, 2 Mg at 2.74–3.03 Å
Se ×4 at 0.0247 0.3405 0.1512; neighbours 1 In at 2.55 Å, 2 Mg at 2.59 Å
Se ×4 at 0.2059 0.3749 0.5137; neighbours 3 In at 2.67–2.77 Å, 1 Mg at 2.75 Å
Se ×4 at 0.2053 0.8768 0.5148; neighbours 3 In at 2.66–2.72 Å, 1 Mg at 2.81 Å
Se ×4 at 0.2543 0.6272 0.7642; neighbours 3 In at 2.63–2.94 Å, 2 Mg at 2.70–2.86 Å
Se ×4 at 0.2541 0.1259 0.7652; neighbours 3 In at 2.63–3.22 Å, 2 Mg at 2.70–2.78 Å
Volume 168.2 Å³ per formula unit, formation energy -5.66 eV per formula unit

### LaOsN3
Space group Imma (No. 74), 20 atoms in the conventional cell
Cell: a = 5.522 Å, b = 7.799 Å, c = 5.577 Å
La ×4 at 0.5000 0.2500 0.5020; neighbours 12 N at 2.51–3.07 Å
Os ×4 at 0.5000 0.5000 0.0000; neighbours 6 N at 1.97 Å
N ×8 at 0.2500 0.5269 0.2500; neighbours 2 Os at 1.97 Å, 4 La at 2.62–2.92 Å
N ×4 at 0.0000 0.7500 0.5521; neighbours 2 Os at 1.97 Å, 4 La at 2.51–3.07 Å
Volume 60.0 Å³ per formula unit, formation energy -1.56 eV per formula unit

### Er4PdGa12
Space group Im-3m (No. 229), 34 atoms in the conventional cell
Cell: a = 8.484 Å
Er ×8 at 0.7500 0.7500 0.2500; neighbours 12 Ga at 3.00–3.02 Å, 2 Pd at 3.67 Å, 6 Er at 4.24 Å
Ga ×12 at 0.0000 0.5000 0.2500; neighbours 8 Ga at 2.74–3.00 Å, 4 Er at 3.00 Å
Ga ×12 at 0.5000 0.5000 0.2048; neighbours 1 Pd at 2.50 Å, 4 Ga at 2.74 Å, 4 Er at 3.02 Å
Pd ×2 at 0.5000 0.5000 0.5000; neighbours 6 Ga at 2.50 Å, 8 Er at 3.67 Å
Volume 305.4 Å³ per formula unit, formation energy -11.77 eV per formula unit